Crystal structures (calculated, from a machine-learned potential, ±5 kJ/mol per atom)

Ti5CN4
Space group R-3m (No. 166), 30 atoms in the conventional cell
Cell: a = 2.998 Å, c = 36.746 Å
Ti ×6; neighbours 6 N at 2.11 Å
Ti ×3; neighbours 6 N at 2.12 Å
Ti ×6; neighbours 3 C at 2.12 Å, 3 N at 2.14 Å
C ×3; neighbours 6 Ti at 2.12 Å
N ×6; neighbours 6 Ti at 2.11–2.14 Å
N ×6; neighbours 6 Ti at 2.11 Å
Volume 95.4 Å³ per formula unit, formation energy -1575 kJ/mol

Pr2Re3B6
Space group C2/c (No. 15), 44 atoms in the conventional cell
Cell: a = 6.765 Å, b = 10.604 Å, c = 7.525 Å, β = 90.92 °
Pr ×8; neighbours 10 B at 2.73–3.15 Å, 3 Pr at 3.06–3.79 Å, 9 Re at 3.11–4.17 Å
Re ×4; neighbours 8 B at 2.24–2.37 Å, 2 Re at 2.97 Å, 6 Pr at 3.17–3.65 Å
Re ×8; neighbours 6 B at 2.13–2.30 Å, 3 Re at 2.74–2.97 Å, 6 Pr at 3.11–4.17 Å
B ×8; neighbours 1 B at 1.82 Å, 4 Re at 2.13–2.29 Å, 3 Pr at 2.73–3.00 Å
B ×8; neighbours 2 B at 1.82–1.88 Å, 3 Re at 2.22–2.37 Å, 4 Pr at 2.75–3.15 Å
B ×8; neighbours 3 B at 1.80–1.82 Å, 3 Re at 2.23–2.30 Å, 3 Pr at 2.74–2.95 Å
Volume 134.9 Å³ per formula unit, formation energy -513 kJ/mol

Sr2MgZnWO6
Space group P1 (No. 1), 11 atoms in the conventional cell
Cell: a = 5.524 Å, b = 5.623 Å, c = 5.693 Å, α = 64.13 °, β = 62.22 °, γ = 80.62 °
Sr ×1; neighbours 8 O at 2.43–3.04 Å
Sr ×1; neighbours 9 O at 2.48–3.36 Å
Mg ×1; neighbours 5 O at 1.94–2.24 Å
Zn ×1; neighbours 4 O at 1.93–2.13 Å
W ×1; neighbours 6 O at 1.98–2.15 Å
O ×1; neighbours 1 Mg at 1.97 Å, 1 W at 2.02 Å, 3 Sr at 2.54–3.00 Å
O ×1; neighbours 1 Zn at 1.98 Å, 1 W at 2.09 Å, 1 Mg at 2.24 Å, 3 Sr at 2.54–2.91 Å
O ×1; neighbours 1 Zn at 1.99 Å, 1 W at 2.14 Å, 1 Mg at 2.15 Å, 2 Sr at 2.52–2.63 Å
O ×1; neighbours 1 Mg at 1.99 Å, 1 Zn at 2.13 Å, 1 W at 2.15 Å, 3 Sr at 2.50–3.36 Å
O ×1; neighbours 1 Mg at 1.94 Å, 1 W at 1.98 Å, 3 Sr at 2.48–3.04 Å
O ×1; neighbours 1 Zn at 1.93 Å, 1 W at 2.00 Å, 3 Sr at 2.43–3.04 Å
Volume 140.6 Å³ per formula unit, formation energy -2627 kJ/mol